Relaxed crystal structures (computed, machine-learned potential, ±0.05 eV per atom)

### K2LiH2Se2O6
Space group P1 (No. 1), 13 atoms in the conventional cell
Cell: a = 5.560 Å, b = 5.994 Å, c = 7.288 Å, α = 107.13 °, β = 99.58 °, γ = 111.87 °
K ×1 at 0.3646 0.7570 0.1355
K ×1 at 0.7016 0.3646 0.7508
Li ×1 at 0.6566 0.4407 0.2878
H ×1 at 0.1015 0.1650 0.9862
H ×1 at 0.8860 0.7941 0.1757
Se ×1 at 0.1567 0.3776 0.4236
Se ×1 at 0.0487 0.9146 0.6594
O ×1 at 0.0535 0.1823 0.8554
O ×1 at 0.8075 0.6075 0.1320
O ×1 at 0.8164 0.2164 0.3602
O ×1 at 0.1747 0.7832 0.7944
O ×1 at 0.2513 0.2273 0.2334
O ×1 at 0.7183 0.7145 0.5576
Volume 204.7 Å³ per formula unit, formation energy -17.58 eV per formula unit

### Li4V3OF11
Space group P1 (No. 1), 38 atoms in the conventional cell
Cell: a = 4.714 Å, b = 5.568 Å, c = 15.421 Å, α = 82.60 °, β = 89.71 °, γ = 89.97 °
Li ×1 at 0.5279 0.1532 0.1649
Li ×1 at 0.0115 0.9751 0.4940
Li ×1 at 0.0371 0.1141 0.7847
Li ×1 at 0.4887 0.3899 0.8129
Li ×1 at 0.0243 0.6638 0.1646
Li ×1 at 0.5411 0.7028 0.5482
Li ×1 at 0.4880 0.8365 0.8276
Li ×1 at 0.0031 0.4273 0.5145
V ×1 at 0.4448 0.1539 0.6624
V ×1 at 0.0253 0.0214 0.0022
V ×1 at 0.0255 0.2985 0.3247
V ×1 at 0.0069 0.6557 0.6789
V ×1 at 0.5314 0.5195 0.0067
V ×1 at 0.5198 0.7955 0.3301
O ×1 at 0.2247 0.3807 0.7129
O ×1 at 0.2312 0.8945 0.7165
F ×1 at 0.2397 0.0020 0.3762
F ×1 at 0.3110 0.2187 0.0496
F ×1 at 0.7387 0.0937 0.2827
F ×1 at 0.2164 0.0530 0.8919
F ×1 at 0.2179 0.3482 0.2183
F ×1 at 0.2480 0.1823 0.5495
F ×1 at 0.8359 0.2590 0.4342
F ×1 at 0.7174 0.4706 0.1146
F ×1 at 0.6651 0.1242 0.7757
F ×1 at 0.2869 0.5085 0.3752
F ×1 at 0.2422 0.7226 0.0503
F ×1 at 0.7234 0.4351 0.6111
F ×1 at 0.7986 0.3111 0.9589
F ×1 at 0.8048 0.5977 0.2831
F ×1 at 0.3431 0.5565 0.8983
F ×1 at 0.3329 0.8456 0.2228
F ×1 at 0.1687 0.6917 0.5537
F ×1 at 0.7133 0.7643 0.4410
F ×1 at 0.8378 0.9726 0.1111
F ×1 at 0.7543 0.6268 0.7805
F ×1 at 0.7270 0.9156 0.6131
F ×1 at 0.7452 0.8166 0.9581
Volume 200.7 Å³ per formula unit, formation energy -58.99 eV per formula unit

### K2MoO4
Space group C2/m (No. 12), 28 atoms in the conventional cell
Cell: a = 12.261 Å, b = 6.009 Å, c = 7.473 Å, β = 115.56 °
K ×4 at 0.9902 0.5000 0.7644
K ×4 at 0.8446 0.0000 0.2518
Mo ×4 at 0.8244 0.0000 0.7745
O ×8 at 0.8579 0.7605 0.9258
O ×4 at 0.5873 0.5000 0.3604
O ×4 at 0.6671 0.0000 0.6179
Volume 124.2 Å³ per formula unit, formation energy -15.59 eV per formula unit

### Sr6Ca2Mn3Fe5O20
Space group P1 (No. 1), 144 atoms in the conventional cell
Cell: a = 10.943 Å, b = 11.079 Å, c = 17.370 Å, α = 108.46 °, β = 108.20 °, γ = 90.16 °
Sr: neighbours 9 O at 2.38–3.26 Å
Ca: neighbours 7 to 9 O at 2.30–3.15 Å
Mn: neighbours 4 O at 1.83–2.01 Å
Fe: neighbours 4 to 6 O at 1.84–2.29 Å
O: neighbours 0 to 2 Fe at 1.84–2.29 Å, 0 to 4 Sr at 2.38–3.26 Å, 0 to 4 Ca at 2.30–3.15 Å, 0 to 2 Mn at 1.83–2.01 Å
Volume 471.4 Å³ per formula unit, formation energy -88.97 eV per formula unit

### SrEu2Fe2O7
Space group P4_2/mnm (No. 136), 48 atoms in the conventional cell
Cell: a = 5.497 Å, c = 19.666 Å
Sr ×4 at 0.7592 0.7592 0.0000
Eu ×8 at 0.7724 0.7724 0.8174
Fe ×8 at 0.7573 0.7573 0.5975
O ×4 at 0.7095 0.2905 0.0000
O ×4 at 0.0000 0.0000 0.6254
O ×4 at 0.0000 0.0000 0.9094
O ×8 at 0.6935 0.6935 0.7087
O ×8 at 0.0000 0.5000 0.3924
Volume 148.5 Å³ per formula unit, formation energy -32.83 eV per formula unit

### BaMg6HfO8
Space group Cm (No. 8), 32 atoms in the conventional cell
Cell: a = 5.849 Å, b = 5.849 Å, c = 11.772 Å, β = 90.35 °
Ba ×2 at 0.4949 0.5000 0.9402
Hf ×2 at 0.9964 0.5000 0.1013
Mg ×2 at 0.5008 0.5000 0.4775
Mg ×2 at 0.0010 0.5000 0.4812
Mg ×4 at 0.2486 0.2503 0.2964
Mg ×4 at 0.7530 0.7503 0.6574
O ×2 at 0.4987 0.5000 0.3073
O ×2 at 0.5029 0.5000 0.6699
O ×2 at 0.9985 0.5000 0.2880
O ×2 at 0.0033 0.5000 0.6552
O ×4 at 0.2463 0.2501 0.1069
O ×4 at 0.7509 0.7504 0.4789
Volume 201.3 Å³ per formula unit, formation energy -46.86 eV per formula unit

### Ce3Se4
Space group I-43d (No. 220), 28 atoms in the conventional cell
Cell: a = 8.886 Å
Ce ×12 at 0.6250 0.5000 0.2500
Se ×16 at 0.3259 0.3259 0.3259
Volume 175.4 Å³ per formula unit, formation energy -15.62 eV per formula unit

### ReNO4
Space group P-1 (No. 2), 12 atoms in the conventional cell
Cell: a = 4.918 Å, b = 5.178 Å, c = 6.983 Å, α = 100.49 °, β = 105.23 °, γ = 110.35 °
Re ×2 at 0.2222 0.0229 0.3518
N ×2 at 0.1188 0.5466 0.9781
O ×2 at 0.1149 0.3496 0.8178
O ×2 at 0.4363 0.7582 0.4111
O ×2 at 0.0300 0.8283 0.6053
O ×2 at 0.6668 0.8576 0.8348
Volume 76.7 Å³ per formula unit, formation energy -5.04 eV per formula unit